Crystal structure (computed, machine-learned potential, ±0.7 kcal/mol per atom)

### K4BaTi6S20O
Space group P6_322 (No. 182), 64 atoms in the conventional cell
Cell: a = 9.294 Å, c = 18.071 Å
K ×2 at 0.6667 0.3333 0.7500; neighbours 12 S at 3.28–3.37 Å
K ×6 at 0.6591 0.0000 0.5000; neighbours 12 S at 3.18–3.66 Å
Ba ×2 at 0.0000 0.0000 0.7500; neighbours 12 S at 3.30–3.36 Å
Ti ×12 at 0.1324 0.4659 0.6770; neighbours 1 O at 2.29 Å, 6 S at 2.36–2.52 Å
S ×12 at 0.8872 0.3466 0.6056; neighbours 1 S at 2.06 Å, 1 Ti at 2.36 Å, 3 K at 3.18–3.42 Å
S ×4 at 0.3333 0.6667 0.5875; neighbours 3 Ti at 2.47 Å, 3 K at 3.45 Å
S ×12 at 0.0176 0.2214 0.6038; neighbours 1 S at 2.06 Å, 1 Ti at 2.37 Å, 2 K at 3.23–3.46 Å, 1 Ba at 3.30 Å
S ×12 at 0.3324 0.3636 0.7023; neighbours 3 Ti at 2.38–2.52 Å, 1 Ba at 3.36 Å, 2 K at 3.37–3.66 Å
O ×2 at 0.3333 0.6667 0.7500; neighbours 6 Ti at 2.29 Å
Volume 675.9 Å³ per formula unit, formation energy -1037 kcal/mol


Crystal structures (±1.2 kcal/mol per atom)

### CoTi2O5
Space group Cmcm (No. 63), 32 atoms in the conventional cell
Cell: a = 3.719 Å, b = 9.672 Å, c = 10.052 Å
Ti ×8 at 0.5000 0.1339 0.0674; neighbours 6 O at 1.80–2.16 Å
Co ×4 at 0.5000 0.1923 0.7500; neighbours 6 O at 1.98–2.25 Å
O ×4 at 0.5000 0.2150 0.2500; neighbours 2 Ti at 2.00 Å, 2 Co at 2.06 Å
O ×8 at 0.5000 0.0461 0.6124; neighbours 2 Ti at 1.80–2.00 Å, 1 Co at 1.98 Å
O ×8 at 0.5000 0.3144 0.5593; neighbours 3 Ti at 1.93–2.16 Å, 1 Co at 2.25 Å
Volume 90.4 Å³ per formula unit, formation energy -515 kcal/mol

### YbDyPd2
Space group Fm-3m (No. 225), 16 atoms in the conventional cell
Cell: a = 6.908 Å
Yb ×4 at 0.5000 0.0000 0.0000; neighbours 8 Pd at 2.99 Å, 6 Dy at 3.45 Å
Dy ×4 at 0.0000 0.0000 0.0000; neighbours 8 Pd at 2.99 Å, 6 Yb at 3.45 Å
Pd ×8 at 0.7500 0.2500 0.7500; neighbours 4 Dy at 2.99 Å, 4 Yb at 2.99 Å, 6 Pd at 3.45 Å
Volume 82.4 Å³ per formula unit, formation energy -77 kcal/mol

### LiMn2B2O6
Space group P1 (No. 1), 33 atoms in the conventional cell
Cell: a = 5.199 Å, b = 6.053 Å, c = 11.379 Å, α = 84.15 °, β = 79.18 °, γ = 88.90 °
Li ×1 at 0.8623 0.1289 0.4665; neighbours 4 O at 1.89–2.00 Å
Li ×1 at 0.1990 0.4505 0.7964; neighbours 4 O at 1.89–1.98 Å
Li ×1 at 0.8029 0.5410 0.2015; neighbours 4 O at 1.87–2.00 Å
Mn ×1 at 0.0037 0.0274 0.7856; neighbours 5 O at 2.03–2.23 Å
Mn ×1 at 0.6469 0.6255 0.8842; neighbours 5 O at 1.88–2.00 Å
Mn ×1 at 0.3202 0.2945 0.5479; neighbours 5 O at 1.90–2.04 Å
Mn ×1 at 0.6845 0.7054 0.4559; neighbours 5 O at 2.04–2.21 Å
Mn ×1 at 0.3469 0.3726 0.1159; neighbours 5 O at 1.89–2.01 Å
Mn ×1 at 0.9888 0.9642 0.2102; neighbours 5 O at 2.03–2.20 Å
B ×1 at 0.7534 0.4074 0.6614; neighbours 3 O at 1.36–1.40 Å
B ×1 at 0.0761 0.7189 0.9916; neighbours 3 O at 1.33–1.40 Å
B ×1 at 0.4264 0.0952 0.3253; neighbours 3 O at 1.37–1.41 Å
B ×1 at 0.5756 0.9320 0.6772; neighbours 3 O at 1.34–1.41 Å
B ×1 at 0.9189 0.2767 0.0048; neighbours 3 O at 1.33–1.40 Å
B ×1 at 0.2454 0.5750 0.3393; neighbours 3 O at 1.36–1.40 Å
O ×1 at 0.6737 0.3605 0.9903; neighbours 1 B at 1.40 Å, 2 Mn at 1.93–2.01 Å
O ×1 at 0.0909 0.2042 0.9152; neighbours 1 B at 1.33 Å, 1 Li at 1.92 Å, 1 Mn at 2.03 Å
O ×1 at 0.0049 0.3555 0.6766; neighbours 1 B at 1.38 Å, 1 Li at 1.98 Å, 2 Mn at 2.04–2.23 Å
O ×1 at 0.5659 0.4745 0.7504; neighbours 1 B at 1.36 Å, 1 Li at 1.89 Å, 1 Mn at 1.97 Å
O ×1 at 0.6868 0.3751 0.5511; neighbours 1 B at 1.40 Å, 1 Li at 1.97 Å, 2 Mn at 1.98–2.18 Å
O ×1 at 0.0190 0.7006 0.8776; neighbours 1 B at 1.40 Å, 1 Li at 1.98 Å, 2 Mn at 1.98–2.15 Å
O ×1 at 0.6686 0.0267 0.3462; neighbours 1 B at 1.37 Å, 1 Li at 2.00 Å, 2 Mn at 2.11–2.21 Å
O ×1 at 0.6120 0.9021 0.7972; neighbours 1 B at 1.41 Å, 2 Mn at 1.88–2.16 Å
O ×1 at 0.2293 0.1462 0.4164; neighbours 1 B at 1.37 Å, 1 Li at 1.89 Å, 1 Mn at 1.96 Å
O ×1 at 0.7674 0.8819 0.5873; neighbours 1 B at 1.34 Å, 1 Li at 1.93 Å, 1 Mn at 2.04 Å
O ×1 at 0.3690 0.0979 0.2092; neighbours 1 B at 1.41 Å, 2 Mn at 1.89–2.15 Å
O ×1 at 0.3454 0.0357 0.6566; neighbours 1 B at 1.39 Å, 2 Mn at 1.91–2.08 Å
O ×1 at 0.9806 0.2946 0.1179; neighbours 1 B at 1.40 Å, 2 Mn at 1.97–2.17 Å, 1 Li at 1.97 Å
O ×1 at 0.3076 0.5715 0.4542; neighbours 1 B at 1.40 Å, 2 Mn at 1.90–2.14 Å
O ×1 at 0.4386 0.5235 0.2473; neighbours 1 B at 1.36 Å, 1 Li at 1.87 Å, 1 Mn at 1.96 Å
O ×1 at 0.0017 0.6441 0.3200; neighbours 1 B at 1.38 Å, 1 Li at 2.00 Å, 2 Mn at 2.09–2.20 Å
O ×1 at 0.8998 0.7892 0.0806; neighbours 1 B at 1.33 Å, 1 Li at 1.94 Å, 1 Mn at 2.03 Å
O ×1 at 0.3204 0.6362 0.0086; neighbours 1 B at 1.40 Å, 2 Mn at 1.93–2.00 Å
Volume 116.6 Å³ per formula unit, formation energy -602 kcal/mol